## Crystal structures (computed, ±0.7 kcal/mol per atom)

Zn2CoTaO6
Space group P2_1/m (No. 11), 20 atoms in the conventional cell
Cell: a = 5.069 Å, b = 7.474 Å, c = 5.180 Å, β = 90.51 °
Ta ×2; neighbours 6 O at 1.95–2.00 Å
Zn ×2; neighbours 4 O at 1.98–2.22 Å
Zn ×2; neighbours 4 O at 2.04–2.06 Å
Co ×2; neighbours 6 O at 1.90–2.00 Å
O ×4; neighbours 1 Co at 1.90 Å, 1 Ta at 1.95 Å, 1 Zn at 2.01 Å
O ×4; neighbours 1 Co at 1.91 Å, 1 Ta at 1.96 Å, 1 Zn at 2.06 Å
O ×2; neighbours 2 Ta at 2.00 Å, 2 Zn at 2.05–2.22 Å
O ×2; neighbours 2 Zn at 1.98–2.04 Å, 2 Co at 2.00 Å
Volume 98.1 Å³ per formula unit, formation energy -467 kcal/mol

Cu2Cr3NbS8
Space group Pmc2_1 (No. 26), 28 atoms in the conventional cell
Cell: a = 6.984 Å, b = 5.728 Å, c = 11.906 Å
Nb ×2; neighbours 6 S at 2.37–2.54 Å
Cr ×4; neighbours 6 S at 2.34–2.47 Å
Cr ×2; neighbours 6 S at 2.35–2.47 Å
Cu ×2; neighbours 4 S at 2.21–2.40 Å
Cu ×2; neighbours 4 S at 2.20–2.28 Å
S ×4; neighbours 1 Cu at 2.21 Å, 1 Nb at 2.44 Å, 2 Cr at 2.44–2.47 Å
S ×4; neighbours 1 Cu at 2.28 Å, 2 Cr at 2.40 Å, 1 Nb at 2.54 Å
S ×2; neighbours 1 Cu at 2.26 Å, 3 Cr at 2.38 Å
S ×2; neighbours 1 Nb at 2.37 Å, 1 Cu at 2.40 Å, 2 Cr at 2.47 Å
S ×2; neighbours 1 Cu at 2.21 Å, 2 Cr at 2.36 Å, 1 Nb at 2.48 Å
S ×2; neighbours 1 Cu at 2.20 Å, 3 Cr at 2.34 Å
Volume 238.2 Å³ per formula unit, formation energy -259 kcal/mol